Relaxed crystal structures (calculated, ±5 kJ/mol per atom)

### Mg6HfZn
Space group Amm2 (No. 38), 16 atoms in the conventional cell
Cell: a = 4.904 Å, b = 6.221 Å, c = 11.060 Å
Hf ×2 at 0.0000 0.5000 0.1787
Mg ×4 at 0.5000 0.7443 0.0823
Mg ×2 at 0.5000 0.0000 0.3267
Mg ×4 at 0.0000 0.2544 0.4212
Mg ×2 at 0.0000 0.0000 0.1671
Zn ×2 at 0.5000 0.5000 0.3208
Volume 168.7 Å³ per formula unit, formation energy 58 kJ/mol

---

### Mg14HfZn
Space group P-6m2 (No. 187), 16 atoms in the conventional cell
Cell: a = 6.336 Å, c = 10.048 Å
Hf ×1 at 0.6667 0.3333 0.5000
Mg ×3 at 0.6629 0.8315 0.0000
Mg ×3 at 0.6748 0.8374 0.5000
Mg ×6 at 0.8280 0.1720 0.2468
Mg ×2 at 0.3333 0.6667 0.2567
Zn ×1 at 0.6667 0.3333 0.0000
Volume 349.3 Å³ per formula unit, formation energy 57 kJ/mol
Same arrangement of atoms: Mg14AlGa, Mg14CeCu, LiMg14Cu, Mg14YW

---

### Mg6HfZr
Space group Pm (No. 6), 8 atoms in the conventional cell
Cell: a = 6.045 Å, b = 4.758 Å, c = 6.256 Å, β = 103.14 °
Hf ×1 at 0.6241 0.0000 0.3745
Mg ×1 at 0.6271 0.0000 0.8749
Mg ×1 at 0.1271 0.0000 0.8750
Mg ×1 at 0.8411 0.5000 0.1273
Mg ×1 at 0.3422 0.5000 0.1287
Mg ×1 at 0.4077 0.5000 0.6233
Mg ×1 at 0.9066 0.5000 0.6219
Zr ×1 at 0.1240 0.0000 0.3745
Volume 175.2 Å³ per formula unit, formation energy 75 kJ/mol

---

### Mg14HfZr
Space group P-6m2 (No. 187), 16 atoms in the conventional cell
Cell: a = 6.403 Å, c = 10.069 Å
Hf ×1 at 0.6667 0.3333 0.5000
Mg ×3 at 0.6712 0.8356 0.0000
Mg ×3 at 0.6701 0.8351 0.5000
Mg ×6 at 0.8294 0.1706 0.2504
Mg ×2 at 0.3333 0.6667 0.2492
Zr ×1 at 0.6667 0.3333 0.0000
Volume 357.6 Å³ per formula unit, formation energy 119 kJ/mol
Same arrangement of atoms: BaMg14Zr, Mg14NbW, SrMg14Ga, Mg14YW

---

### HfMn2
Space group P6_3/mmc (No. 194), 12 atoms in the conventional cell
Cell: a = 4.953 Å, c = 8.167 Å
Hf ×4 at 0.3333 0.6667 0.4369
Mn ×6 at 0.1709 0.3419 0.7500
Mn ×2 at 0.0000 0.0000 0.0000
Volume 43.4 Å³ per formula unit, formation energy -77 kJ/mol
Same arrangement of atoms: Mg2Eu, LuRe2, TbFe2, Mg2Ce

---

### HfMn
Space group Fd-3m (No. 227), 96 atoms in the conventional cell, origin choice 2
Cell: a = 11.656 Å
Hf ×48 at 0.3750 0.8750 0.6785
Mn ×16 at 0.0000 0.7500 0.7500
Mn ×32 at 0.7967 0.9533 0.9533
Volume 33.0 Å³ per formula unit, formation energy -38 kJ/mol
Same arrangement of atoms: NaBa, MgCo